## Crystal structures (computed, ±0.05 eV per atom)

### YPt2B
Space group P6_222 (No. 180), 12 atoms in the conventional cell
Cell: a = 5.300 Å, c = 7.842 Å
Y ×3 at 0.5000 0.5000 0.3333; neighbours 4 B at 2.95 Å, 10 Pt at 2.99–3.21 Å, 4 Y at 3.72 Å
B ×3 at 0.0000 0.5000 0.1667; neighbours 4 Pt at 2.07 Å, 4 Y at 2.95 Å
Pt ×6 at 0.3012 0.1506 0.6667; neighbours 2 B at 2.07 Å, 5 Pt at 2.77–3.22 Å, 5 Y at 2.99–3.21 Å
Volume 63.6 Å³ per formula unit, formation energy -3.89 eV per formula unit

### MoWTe2SeS
Space group P3m1 (No. 156), 12 atoms in the conventional cell
Cell: a = 3.358 Å, c = 35.630 Å
Te ×1 at 0.6667 0.3333 0.0465; neighbours 3 Mo at 2.69 Å
Te ×1 at 0.6667 0.3333 0.4131; neighbours 3 W at 2.69 Å
Te ×1 at 0.6667 0.3333 0.1510; neighbours 3 Mo at 2.69 Å
Te ×1 at 0.6667 0.3333 0.5180; neighbours 3 W at 2.69 Å
Mo ×1 at 0.3333 0.6667 0.0987; neighbours 6 Te at 2.69 Å, 6 Mo at 3.36 Å
Mo ×1 at 0.6667 0.3333 0.2822; neighbours 6 S at 2.45 Å
W ×1 at 0.3333 0.6667 0.4656; neighbours 6 Te at 2.69 Å, 6 W at 3.36 Å
W ×1 at 0.6667 0.3333 0.6564; neighbours 6 Se at 2.54 Å
Se ×1 at 0.3333 0.6667 0.7025; neighbours 3 W at 2.54 Å
Se ×1 at 0.3333 0.6667 0.6102; neighbours 3 W at 2.54 Å
S ×1 at 0.3333 0.6667 0.3243; neighbours 3 Mo at 2.45 Å
S ×1 at 0.3333 0.6667 0.2401; neighbours 3 Mo at 2.45 Å
Volume 173.9 Å³ per formula unit, formation energy -2.62 eV per formula unit

### Li4Co2MnO7
Space group P1 (No. 1), 28 atoms in the conventional cell
Cell: a = 2.825 Å, b = 5.713 Å, c = 14.303 Å, α = 83.33 °, β = 84.44 °, γ = 89.08 °
Li ×1 at 0.9931 0.4990 0.0063; neighbours 6 O at 1.97–2.18 Å
Li ×1 at 0.5758 0.7895 0.8477; neighbours 6 O at 1.92–2.26 Å
Li ×1 at 0.1561 0.0571 0.6928; neighbours 6 O at 1.93–2.36 Å
Li ×1 at 0.4203 0.2112 0.1548; neighbours 6 O at 1.97–2.31 Å
Li ×1 at 0.8461 0.9237 0.2913; neighbours 6 O at 1.93–2.16 Å
Li ×1 at 0.2811 0.6526 0.4425; neighbours 6 O at 1.94–2.31 Å
Li ×1 at 0.7247 0.3700 0.5670; neighbours 6 O at 1.95–2.18 Å
Li ×1 at 0.7158 0.8469 0.5686; neighbours 6 O at 1.98–2.10 Å
Mn ×1 at 0.9961 0.9957 0.0039; neighbours 6 O at 1.87–2.10 Å
Mn ×1 at 0.5916 0.2908 0.8525; neighbours 6 O at 1.85–1.97 Å
Co ×1 at 0.1542 0.5779 0.7082; neighbours 6 O at 1.82–2.04 Å
Co ×1 at 0.2828 0.1409 0.4318; neighbours 6 O at 1.77–1.96 Å
Co ×1 at 0.8480 0.4288 0.2882; neighbours 6 O at 1.88–1.93 Å
Co ×1 at 0.4095 0.7098 0.1468; neighbours 6 O at 1.88–1.97 Å
O ×1 at 0.4537 0.7548 0.0073; neighbours 2 Mn at 1.87–2.07 Å, 1 Co at 1.97 Å, 3 Li at 1.97–2.26 Å
O ×1 at 0.0915 0.0597 0.8587; neighbours 3 Mn at 1.92–2.06 Å, 3 Li at 2.06–2.36 Å
O ×1 at 0.6541 0.3364 0.7214; neighbours 1 Mn at 1.85 Å, 2 Co at 1.97 Å, 3 Li at 2.17–2.24 Å
O ×1 at 0.9151 0.4829 0.1515; neighbours 3 Co at 1.91–1.93 Å, 3 Li at 2.06–2.10 Å
O ×1 at 0.3512 0.2022 0.2935; neighbours 3 Co at 1.91–1.96 Å, 3 Li at 1.97–2.16 Å
O ×1 at 0.7932 0.9223 0.4269; neighbours 2 Co at 1.89 Å, 4 Li at 1.93–2.11 Å
O ×1 at 0.2153 0.6018 0.5799; neighbours 1 Co at 1.82 Å, 5 Li at 1.94–1.99 Å
O ×1 at 0.5424 0.2443 0.9920; neighbours 3 Mn at 1.90–2.10 Å, 3 Li at 1.99–2.31 Å
O ×1 at 0.0839 0.5158 0.8523; neighbours 2 Mn at 1.91 Å, 1 Co at 2.04 Å, 3 Li at 2.10–2.18 Å
O ×1 at 0.6464 0.7968 0.7125; neighbours 2 Co at 1.89 Å, 4 Li at 1.92–2.06 Å
O ×1 at 0.9057 0.9423 0.1434; neighbours 2 Co at 1.93 Å, 1 Mn at 1.98 Å, 3 Li at 2.05–2.16 Å
O ×1 at 0.3468 0.6571 0.2799; neighbours 3 Co at 1.88–1.92 Å, 3 Li at 2.07–2.31 Å
O ×1 at 0.7807 0.3741 0.4213; neighbours 3 Co at 1.88–1.94 Å, 3 Li at 2.07–2.21 Å
O ×1 at 0.2249 0.1155 0.5567; neighbours 1 Co at 1.77 Å, 5 Li at 1.93–2.10 Å
Volume 114.1 Å³ per formula unit, formation energy -25.84 eV per formula unit

### Mn5B2Si
Space group I4/mcm (No. 140), 32 atoms in the conventional cell
Cell: a = 5.597 Å, c = 10.358 Å
Mn ×4 at 0.5000 0.5000 0.0000; neighbours 4 B at 2.24 Å, 8 Mn at 2.52 Å, 2 Si at 2.59 Å
Mn ×16 at 0.6680 0.1680 0.3623; neighbours 3 B at 2.16–2.21 Å, 2 Si at 2.39 Å, 11 Mn at 2.52–2.99 Å
Si ×4 at 0.0000 0.0000 0.2500; neighbours 10 Mn at 2.39–2.59 Å
B ×8 at 0.3813 0.8813 0.0000; neighbours 1 B at 1.88 Å, 8 Mn at 2.16–2.24 Å
Volume 81.1 Å³ per formula unit, formation energy -2.88 eV per formula unit


## Crystal structures (±1.2 kcal/mol per atom)

### Mg6GaSb
Space group Amm2 (No. 38), 16 atoms in the conventional cell
Cell: a = 5.217 Å, b = 6.094 Å, c = 10.992 Å
Mg ×4 at 0.5000 0.2520 0.0903; neighbours 1 Ga at 2.95 Å, 8 Mg at 3.02–3.31 Å, 2 Sb at 3.09 Å
Mg ×2 at 0.5000 0.0000 0.3342; neighbours 2 Ga at 3.06 Å, 10 Mg at 3.09–3.21 Å
Mg ×4 at 0.0000 0.7444 0.4051; neighbours 8 Mg at 2.98–3.31 Å, 2 Ga at 3.04 Å, 2 Sb at 3.11–3.18 Å
Mg ×2 at 0.0000 0.0000 0.1636; neighbours 2 Sb at 3.05 Å, 10 Mg at 3.08–3.21 Å
Ga ×2 at 0.5000 0.5000 0.3614; neighbours 8 Mg at 2.95–3.06 Å
Sb ×2 at 0.0000 0.5000 0.1499; neighbours 10 Mg at 3.05–3.18 Å
Volume 174.7 Å³ per formula unit, formation energy -16 kcal/mol

---

### MnFe3Si8
Space group P4/mmm (No. 123), 12 atoms in the conventional cell
Cell: a = 2.708 Å, c = 20.525 Å
Mn ×1 at 0.0000 0.0000 0.0000; neighbours 8 Si at 2.37 Å, 4 Mn at 2.71 Å
Fe ×2 at 0.0000 0.0000 0.2507; neighbours 8 Si at 2.37 Å, 4 Fe at 2.71 Å
Fe ×1 at 0.0000 0.0000 0.5000; neighbours 8 Si at 2.37 Å, 4 Fe at 2.71 Å
Si ×2 at 0.5000 0.5000 0.1820; neighbours 1 Si at 2.34 Å, 4 Fe at 2.38 Å
Si ×2 at 0.5000 0.5000 0.4319; neighbours 1 Si at 2.33 Å, 4 Fe at 2.37 Å
Si ×2 at 0.5000 0.5000 0.6815; neighbours 1 Si at 2.33 Å, 4 Fe at 2.37 Å
Si ×2 at 0.5000 0.5000 0.9320; neighbours 1 Si at 2.34 Å, 4 Mn at 2.37 Å
Volume 150.6 Å³ per formula unit, formation energy -73 kcal/mol

---

### CCl2O
Space group I4_1/a (No. 88), 64 atoms in the conventional cell, origin choice 2
Cell: a = 15.496 Å, c = 5.628 Å
C ×16 at 0.1291 0.3887 0.5147; neighbours 1 O at 1.18 Å, 2 Cl at 1.72–1.74 Å
Cl ×16 at 0.0389 0.3579 0.3511; neighbours 1 C at 1.74 Å
Cl ×16 at 0.1023 0.4477 0.7636; neighbours 1 C at 1.72 Å
O ×16 at 0.7004 0.8700 0.9612; neighbours 1 C at 1.18 Å
Volume 84.5 Å³ per formula unit, formation energy -62 kcal/mol

---

### Na2ZnSnSiS2O12
Space group Cc (No. 9), 228 atoms in the conventional cell
Cell: a = 15.128 Å, b = 8.676 Å, c = 21.971 Å, β = 90.13 °
Na ×4 at 0.3202 0.6988 0.7781; neighbours 8 O at 2.24–2.98 Å
Na ×4 at 0.4764 0.1961 0.4134; neighbours 8 O at 2.24–3.01 Å
Na ×4 at 0.0156 0.6644 0.1031; neighbours 7 O at 2.25–2.84 Å
Na ×4 at 0.4724 0.5030 0.5076; neighbours 5 O at 2.21–2.74 Å
Na ×4 at 0.1694 0.4799 0.1757; neighbours 6 O at 2.34–2.60 Å
Na ×4 at 0.3277 0.0356 0.8407; neighbours 8 O at 2.37–3.03 Å
Zn ×4 at 0.0100 0.9901 0.6485; neighbours 5 O at 1.90–2.21 Å
Zn ×4 at 0.1545 0.5247 0.3191; neighbours 4 O at 1.86–2.10 Å
Zn ×4 at 0.3298 0.9469 0.9789; neighbours 5 O at 1.90–2.25 Å
Si ×4 at 0.0035 0.2903 0.7474; neighbours 4 O at 1.60–1.67 Å
Si ×4 at 0.3084 0.3771 0.4110; neighbours 4 O at 1.59–1.68 Å
Si ×4 at 0.4790 0.8342 0.0741; neighbours 4 O at 1.59–1.67 Å
Sn ×4 at 0.4961 0.5103 0.3510; neighbours 6 O at 1.96–2.11 Å
Sn ×4 at 0.1674 0.4894 0.0209; neighbours 6 O at 1.91–2.16 Å
Sn ×4 at 0.3406 0.0059 0.6856; neighbours 6 O at 1.93–2.16 Å
S ×4 at 0.3722 0.3408 0.7463; neighbours 4 O at 1.44–1.51 Å
S ×4 at 0.1521 0.8650 0.7443; neighbours 4 O at 1.44–1.51 Å
S ×4 at 0.1659 0.8165 0.4156; neighbours 4 O at 1.44–1.51 Å
S ×4 at 0.0208 0.3544 0.4202; neighbours 4 O at 1.44–1.50 Å
S ×4 at 0.3186 0.2612 0.0831; neighbours 4 O at 1.43–1.51 Å
S ×4 at 0.1873 0.8338 0.0831; neighbours 4 O at 1.43–1.51 Å
O ×4 at 0.0001 0.1852 0.6878; neighbours 1 Si at 1.60 Å, 1 Zn at 1.91 Å, 1 Na at 2.29 Å
O ×4 at 0.4494 0.3337 0.7084; neighbours 1 S at 1.44 Å, 1 Zn at 2.10 Å
O ×4 at 0.1222 0.8928 0.6831; neighbours 1 S at 1.44 Å, 1 Zn at 2.04 Å
O ×4 at 0.4787 0.3128 0.3093; neighbours 1 Si at 1.67 Å, 1 Sn at 1.96 Å, 2 Na at 2.49 Å
O ×4 at 0.0982 0.0532 0.2904; neighbours 1 S at 1.48 Å, 1 Sn at 2.07 Å
O ×4 at 0.4017 0.6485 0.3116; neighbours 1 S at 1.51 Å, 1 Sn at 2.05 Å, 1 Na at 3.03 Å
O ×4 at 0.1756 0.7439 0.3568; neighbours 1 S at 1.44 Å, 1 Zn at 2.10 Å, 1 Na at 3.01 Å
O ×4 at 0.0511 0.4776 0.3797; neighbours 1 S at 1.47 Å, 1 Zn at 2.10 Å, 1 Na at 2.33 Å
O ×4 at 0.2553 0.4352 0.3529; neighbours 1 Si at 1.59 Å, 1 Zn at 1.86 Å, 1 Na at 2.24 Å
O ×4 at 0.1489 0.2969 0.9649; neighbours 1 S at 1.49 Å, 1 Sn at 2.09 Å, 1 Na at 2.84 Å
O ×4 at 0.2651 0.5657 0.9753; neighbours 1 Si at 1.64 Å, 1 Sn at 1.91 Å
O ×4 at 0.0684 0.6333 0.9798; neighbours 1 S at 1.50 Å, 1 Sn at 2.15 Å, 1 Na at 2.84 Å
O ×4 at 0.2925 0.1413 0.0418; neighbours 1 S at 1.43 Å, 1 Zn at 2.25 Å
O ×4 at 0.2325 0.8553 0.0265; neighbours 1 S at 1.43 Å, 1 Zn at 1.97 Å
O ×4 at 0.4405 0.8743 0.0083; neighbours 1 Si at 1.60 Å, 1 Zn at 1.90 Å, 1 Na at 2.24 Å
O ×4 at 0.3127 0.7947 0.6481; neighbours 1 S at 1.51 Å, 1 Sn at 2.05 Å, 1 Na at 2.98 Å
O ×4 at 0.4294 0.0585 0.6264; neighbours 1 Si at 1.66 Å, 1 Sn at 1.93 Å, 1 Na at 2.39 Å
O ×4 at 0.2384 0.1166 0.6371; neighbours 1 S at 1.48 Å, 1 Sn at 2.11 Å
O ×4 at 0.4064 0.6796 0.5712; neighbours 1 S at 1.45 Å, 2 Na at 2.25–2.30 Å
O ×4 at 0.4800 0.3461 0.5864; neighbours 1 Si at 1.59 Å, 1 Zn at 1.90 Å, 1 Na at 2.21 Å
O ×4 at 0.1003 0.0956 0.5816; neighbours 1 S at 1.45 Å, 1 Zn at 2.21 Å, 2 Na at 2.49–2.65 Å
O ×4 at 0.0818 0.9095 0.4158; neighbours 1 S at 1.51 Å, 1 Sn at 2.11 Å, 2 Na at 2.44–2.74 Å
O ×4 at 0.0473 0.2020 0.3950; neighbours 1 S at 1.49 Å, 1 Sn at 2.07 Å
O ×4 at 0.4092 0.4584 0.4143; neighbours 1 Si at 1.68 Å, 1 Sn at 1.97 Å, 2 Na at 2.29–2.49 Å
O ×4 at 0.0923 0.6096 0.2524; neighbours 1 Si at 1.60 Å, 1 Zn at 1.89 Å, 1 Na at 2.34 Å
O ×4 at 0.1581 0.2984 0.2573; neighbours 1 S at 1.45 Å, 2 Na at 2.39–2.49 Å
O ×4 at 0.3110 0.5378 0.2309; neighbours 1 S at 1.44 Å, 2 Na at 2.30–2.51 Å
O ×4 at 0.2544 0.3911 0.0834; neighbours 1 S at 1.49 Å, 1 Sn at 2.08 Å, 1 Na at 2.52 Å
O ×4 at 0.1738 0.6624 0.0912; neighbours 1 S at 1.51 Å, 1 Sn at 2.16 Å, 2 Na at 2.41–2.44 Å
O ×4 at 0.0790 0.4153 0.0781; neighbours 1 Si at 1.67 Å, 1 Sn at 1.95 Å, 2 Na at 2.43–2.60 Å
O ×4 at 0.2406 0.0858 0.9278; neighbours 1 S at 1.44 Å, 1 Zn at 2.13 Å, 1 Na at 2.37 Å
O ×4 at 0.3256 0.8071 0.9065; neighbours 1 Si at 1.62 Å, 1 Zn at 2.00 Å, 3 Na at 2.29–2.97 Å
O ×4 at 0.4260 0.1377 0.9278; neighbours 1 S at 1.44 Å, 2 Na at 2.58–3.01 Å
O ×4 at 0.4156 0.9070 0.7480; neighbours 1 Si at 1.67 Å, 1 Sn at 1.97 Å, 2 Na at 2.40–2.68 Å
O ×4 at 0.3250 0.1890 0.7448; neighbours 1 S at 1.50 Å, 1 Sn at 2.07 Å, 1 Na at 2.49 Å
O ×4 at 0.2433 0.9330 0.7512; neighbours 1 S at 1.51 Å, 1 Sn at 2.16 Å, 2 Na at 2.42–2.51 Å
Volume 240.3 Å³ per formula unit, formation energy -877 kcal/mol